# Relaxed crystal structure (computed, from a machine-learned potential, ±0.7 kcal/mol per atom)

Sr2CoLa2FeO8
Space group Amm2 (No. 38), 28 atoms in the conventional cell
Cell: a = 5.393 Å, b = 5.388 Å, c = 12.441 Å
Sr ×2 at 0.5000 0.0000 0.8576; neighbours 9 O at 2.41–2.72 Å
Sr ×2 at 0.0000 0.0000 0.6446; neighbours 9 O at 2.46–2.71 Å
La ×2 at 0.0000 0.5000 0.8625; neighbours 9 O at 2.43–2.73 Å
La ×2 at 0.5000 0.5000 0.6365; neighbours 9 O at 2.36–2.72 Å
Fe ×2 at 0.5000 0.0000 0.5024; neighbours 6 O at 1.93–2.19 Å
Co ×2 at 0.0000 0.0000 0.9993; neighbours 6 O at 1.88–2.08 Å
O ×8 at 0.7545 0.2473 0.9993; neighbours 1 Co at 1.88 Å, 1 Fe at 1.93 Å, 2 La at 2.55 Å, 2 Sr at 2.60–2.62 Å
O ×2 at 0.0000 0.5000 0.6668; neighbours 1 Co at 2.08 Å, 3 La at 2.43–2.72 Å, 2 Sr at 2.71 Å
O ×2 at 0.5000 0.0000 0.6641; neighbours 1 Fe at 2.01 Å, 3 Sr at 2.41–2.71 Å, 2 La at 2.72 Å
O ×2 at 0.5000 0.5000 0.8265; neighbours 1 Fe at 2.19 Å, 3 La at 2.36–2.73 Å, 2 Sr at 2.72 Å
O ×2 at 0.0000 0.0000 0.8425; neighbours 1 Co at 1.95 Å, 3 Sr at 2.46–2.70 Å, 2 La at 2.71 Å
Volume 180.8 Å³ per formula unit, formation energy −918 kcal/mol

---

# Relaxed crystal structures (±0.03 eV/atom)

ZnCoLaFeO6
Space group Cm (No. 8), 20 atoms in the conventional cell
Cell: a = 9.022 Å, b = 5.412 Å, c = 5.215 Å, β = 124.86 °
La ×2 at 0.0001 0.5000 0.7424; neighbours 12 O at 2.29–2.92 Å
Zn ×2 at 0.4999 0.5000 0.2814; neighbours 5 O at 2.06–2.16 Å
Fe ×2 at 0.2476 0.0000 0.9996; neighbours 6 O at 1.94–2.00 Å
Co ×2 at 0.2499 0.5000 0.4997; neighbours 6 O at 1.84–1.95 Å
O ×2 at 0.4937 0.5000 0.8804; neighbours 1 Co at 1.95 Å, 1 Fe at 2.00 Å, 1 Zn at 2.06 Å, 2 La at 2.81 Å
O ×4 at 0.8056 0.2251 0.2891; neighbours 1 Co at 1.89 Å, 1 Fe at 1.97 Å, 1 Zn at 2.15 Å, 2 La at 2.48–2.87 Å
O ×4 at 0.1958 0.2313 0.6651; neighbours 1 Co at 1.89 Å, 1 Fe at 1.97 Å, 1 Zn at 2.16 Å, 2 La at 2.49–2.83 Å
O ×2 at 0.0059 0.5000 0.1880; neighbours 1 Co at 1.84 Å, 1 Fe at 1.94 Å, 2 La at 2.29–2.92 Å
Volume 104.5 Å³ per formula unit, formation energy -1.964 eV/atom

CoLa3FeS7
Space group P6_3 (No. 173), 24 atoms in the conventional cell
Cell: a = 10.182 Å, c = 5.888 Å
La ×6 at 0.3728 0.1397 0.7476; neighbours 8 S at 2.86–3.34 Å
Fe ×2 at 0.6667 0.3333 0.3313; neighbours 4 S at 2.22–2.26 Å
Co ×2 at 0.0000 0.0000 0.9786; neighbours 6 S at 2.51–2.55 Å
S ×6 at 0.2310 0.0866 0.2220; neighbours 2 Co at 2.51–2.55 Å, 4 La at 2.91–3.34 Å
S ×6 at 0.5170 0.4192 0.4719; neighbours 1 Fe at 2.26 Å, 3 La at 2.86–2.99 Å
S ×2 at 0.6667 0.3333 0.9542; neighbours 1 Fe at 2.22 Å, 3 La at 2.90 Å
Volume 264.3 Å³ per formula unit, formation energy -1.721 eV/atom

Li4Co2Mn3Fe3O16
Space group P1 (No. 1), 28 atoms in the conventional cell
Cell: a = 5.692 Å, b = 5.738 Å, c = 9.165 Å, α = 91.02 °, β = 90.35 °, γ = 119.67 °
Li ×1 at 0.6700 0.3399 0.1077; neighbours 4 O at 1.89–1.97 Å
Li ×1 at 0.9877 0.9869 0.0029; neighbours 4 O at 1.72–1.95 Å
Li ×1 at 0.9983 0.9980 0.5049; neighbours 4 O at 1.73–1.92 Å
Li ×1 at 0.3441 0.6763 0.6060; neighbours 4 O at 1.91–1.93 Å
Mn ×1 at 0.8247 0.6567 0.7852; neighbours 6 O at 1.88–1.94 Å
Mn ×1 at 0.1696 0.8295 0.2868; neighbours 6 O at 1.87–1.94 Å, 1 Mn at 2.79 Å
Mn ×1 at 0.6603 0.8299 0.2858; neighbours 6 O at 1.87–1.94 Å, 1 Mn at 2.79 Å
Fe ×1 at 0.3380 0.1633 0.7895; neighbours 6 O at 1.95–2.05 Å
Fe ×1 at 0.8350 0.1745 0.7895; neighbours 6 O at 1.87–2.07 Å
Fe ×1 at 0.1703 0.3375 0.2900; neighbours 6 O at 1.96–2.03 Å
Co ×1 at 0.6686 0.3301 0.5171; neighbours 6 O at 1.89–2.05 Å
Co ×1 at 0.3262 0.6630 0.0177; neighbours 6 O at 1.91–1.97 Å
O ×1 at 0.3326 0.1563 0.4024; neighbours 1 Li at 1.92 Å, 1 Mn at 1.92 Å, 1 Co at 1.95 Å, 1 Fe at 1.99 Å
O ×1 at 0.5410 0.0514 0.6529; neighbours 1 Co at 1.89 Å, 2 Fe at 1.91–2.01 Å, 1 Li at 1.91 Å
O ×1 at 0.6832 0.3446 0.8976; neighbours 2 Fe at 1.87–1.96 Å, 1 Mn at 1.89 Å, 1 Li at 1.93 Å
O ×1 at 0.9830 0.9887 0.6934; neighbours 1 Li at 1.73 Å, 2 Fe at 1.87–1.95 Å, 1 Mn at 1.88 Å
O ×1 at 0.9921 0.9848 0.1903; neighbours 1 Li at 1.72 Å, 2 Mn at 1.87 Å, 1 Fe at 1.96 Å
O ×1 at 0.8283 0.1598 0.3999; neighbours 1 Li at 1.91 Å, 1 Mn at 1.93 Å, 1 Co at 1.95 Å, 1 Fe at 1.98 Å
O ×1 at 0.5262 0.4826 0.6541; neighbours 1 Mn at 1.89 Å, 1 Li at 1.91 Å, 1 Co at 1.92 Å, 1 Fe at 2.05 Å
O ×1 at 0.9647 0.4968 0.6532; neighbours 1 Mn at 1.91 Å, 1 Co at 1.91 Å, 1 Li at 1.93 Å, 1 Fe at 2.07 Å
O ×1 at 0.1557 0.3305 0.9048; neighbours 2 Fe at 1.89–2.02 Å, 1 Co at 1.93 Å, 1 Li at 1.95 Å
O ×1 at 0.8351 0.6700 0.3949; neighbours 1 Li at 1.90 Å, 2 Mn at 1.94 Å, 1 Co at 2.05 Å
O ×1 at 0.0426 0.5328 0.1561; neighbours 1 Mn at 1.89 Å, 1 Li at 1.89 Å, 1 Co at 1.91 Å, 1 Fe at 2.03 Å
O ×1 at 0.4863 0.5311 0.1547; neighbours 1 Mn at 1.90 Å, 1 Li at 1.90 Å, 1 Co at 1.92 Å, 1 Fe at 2.03 Å
O ×1 at 0.3444 0.6850 0.3967; neighbours 2 Mn at 1.88 Å, 1 Li at 1.92 Å, 1 Fe at 1.97 Å
O ×1 at 0.1591 0.8245 0.8995; neighbours 1 Li at 1.90 Å, 1 Mn at 1.94 Å, 1 Co at 1.96 Å, 1 Fe at 1.99 Å
O ×1 at 0.4782 0.9587 0.1601; neighbours 2 Mn at 1.93 Å, 1 Co at 1.95 Å, 1 Li at 1.97 Å
O ×1 at 0.6548 0.8174 0.8986; neighbours 1 Li at 1.89 Å, 1 Mn at 1.93 Å, 1 Co at 1.97 Å, 1 Fe at 2.06 Å
Volume 260.0 Å³ per formula unit, formation energy -1.764 eV/atom

Li10Co3Mn2Fe3O16
Space group P1 (No. 1), 34 atoms in the conventional cell
Cell: a = 5.776 Å, b = 5.908 Å, c = 9.665 Å, α = 89.76 °, β = 89.85 °, γ = 60.81 °
Li ×1 at 0.9844 0.0220 0.9764; neighbours 4 O at 1.81–1.86 Å
Li ×1 at 0.0011 0.9919 0.4844; neighbours 4 O at 1.84 Å
Li ×1 at 0.2035 0.6047 0.5373; neighbours 5 O at 1.90–2.28 Å
Li ×1 at 0.1855 0.2133 0.5524; neighbours 6 O at 1.92–2.42 Å
Li ×1 at 0.3099 0.3763 0.7666; neighbours 6 O at 2.07–2.18 Å
Li ×1 at 0.3865 0.7995 0.0498; neighbours 5 O at 1.93–2.36 Å
Li ×1 at 0.6134 0.2129 0.5552; neighbours 6 O at 1.89–2.45 Å
Li ×1 at 0.8238 0.7924 0.0470; neighbours 5 O at 1.96–2.25 Å
Li ×1 at 0.8090 0.4037 0.0424; neighbours 6 O at 1.86–2.44 Å
Li ×1 at 0.6817 0.6501 0.2691; neighbours 6 O at 2.05–2.20 Å
Mn ×1 at 0.3269 0.3360 0.0199; neighbours 6 O at 1.93–2.25 Å
Mn ×1 at 0.6529 0.6963 0.5263; neighbours 6 O at 1.94–2.36 Å
Fe ×1 at 0.1778 0.1556 0.2797; neighbours 6 O at 2.00–2.08 Å
Fe ×1 at 0.6699 0.1562 0.2780; neighbours 6 O at 2.00–2.09 Å
Fe ×1 at 0.8095 0.3745 0.7787; neighbours 6 O at 1.99–2.09 Å
Co ×1 at 0.1777 0.6518 0.2795; neighbours 6 O at 2.06–2.14 Å
Co ×1 at 0.3151 0.8656 0.7800; neighbours 6 O at 2.03–2.16 Å
Co ×1 at 0.8072 0.8668 0.7810; neighbours 6 O at 1.93–2.00 Å
O ×1 at 0.0076 0.9905 0.1665; neighbours 4 Li at 1.84–2.44 Å, 2 Fe at 2.01 Å, 1 Co at 2.06 Å
O ×1 at 0.9594 0.0418 0.6724; neighbours 3 Li at 1.84–2.31 Å, 2 Co at 1.95–2.07 Å, 1 Fe at 2.00 Å
O ×1 at 0.1290 0.7056 0.8961; neighbours 4 Li at 1.81–2.36 Å, 2 Co at 1.97–2.07 Å, 1 Mn at 2.25 Å
O ×1 at 0.0312 0.4721 0.1520; neighbours 3 Li at 1.86–2.10 Å, 1 Mn at 1.96 Å, 1 Fe at 2.04 Å, 1 Co at 2.06 Å
O ×1 at 0.5025 0.4679 0.1442; neighbours 3 Li at 1.89–2.19 Å, 1 Mn at 1.97 Å, 1 Fe at 2.06 Å, 1 Co at 2.10 Å
O ×1 at 0.3426 0.3202 0.3990; neighbours 3 Li at 1.99–2.04 Å, 2 Fe at 2.02 Å, 1 Co at 2.06 Å
O ×1 at 0.1380 0.2097 0.9074; neighbours 3 Li at 1.85–2.18 Å, 1 Mn at 1.93 Å, 1 Fe at 2.07 Å, 1 Co at 2.16 Å
O ×1 at 0.5051 0.9932 0.1620; neighbours 3 Li at 1.93–2.05 Å, 2 Fe at 2.00 Å, 1 Mn at 2.24 Å
O ×1 at 0.3392 0.8320 0.4096; neighbours 4 Li at 1.85–2.42 Å, 1 Mn at 1.95 Å, 1 Fe at 2.08 Å, 1 Co at 2.14 Å
O ×1 at 0.6482 0.1869 0.8965; neighbours 3 Li at 1.86–2.38 Å, 1 Co at 2.00 Å, 1 Mn at 2.01 Å, 1 Fe at 2.09 Å
O ×1 at 0.4952 0.0231 0.6648; neighbours 3 Li at 1.89–2.07 Å, 2 Co at 1.93–2.03 Å, 1 Mn at 2.16 Å
O ×1 at 0.5026 0.5362 0.6476; neighbours 3 Li at 1.90–2.11 Å, 1 Mn at 1.95 Å, 1 Fe at 2.00 Å, 1 Co at 2.13 Å
O ×1 at 0.8299 0.8293 0.4067; neighbours 4 Li at 1.84–2.45 Å, 1 Mn at 1.94 Å, 1 Fe at 2.09 Å, 1 Co at 2.14 Å
O ×1 at 0.6608 0.6913 0.8958; neighbours 2 Co at 1.96–2.07 Å, 3 Li at 1.99–2.05 Å, 1 Fe at 1.99 Å
O ×1 at 0.9577 0.5562 0.6570; neighbours 3 Li at 1.96–2.07 Å, 1 Mn at 1.99 Å, 1 Co at 2.00 Å, 1 Fe at 2.04 Å
O ×1 at 0.8469 0.3109 0.3956; neighbours 4 Li at 1.85–2.32 Å, 2 Fe at 2.01–2.02 Å, 1 Mn at 2.36 Å
Volume 287.9 Å³ per formula unit, formation energy -1.861 eV/atom

Li4Co3Mn3Fe2O16
Space group Cm (No. 8), 56 atoms in the conventional cell
Cell: a = 9.755 Å, b = 5.652 Å, c = 9.325 Å, β = 90.02 °
Li ×2 at 0.1679 0.5000 0.1051; neighbours 4 O at 1.88–1.98 Å
Li ×2 at 0.5019 0.5000 0.0021; neighbours 4 O at 1.74–1.86 Å
Li ×2 at 0.5039 0.5000 0.5041; neighbours 4 O at 1.73–1.89 Å
Li ×2 at 0.8322 0.5000 0.6078; neighbours 4 O at 1.88–2.00 Å
Mn ×2 at 0.3294 0.5000 0.7846; neighbours 6 O at 1.88–1.93 Å
Mn ×4 at 0.9151 0.2540 0.2848; neighbours 6 O at 1.88–1.93 Å, 1 Mn at 2.78 Å
Fe ×2 at 0.1636 0.5000 0.5071; neighbours 6 O at 1.96–2.09 Å
Fe ×2 at 0.8316 0.5000 0.0049; neighbours 6 O at 1.96–2.12 Å
Co ×4 at 0.0841 0.2540 0.7863; neighbours 6 O at 1.87–1.92 Å
Co ×2 at 0.6699 0.5000 0.2858; neighbours 6 O at 1.89–1.94 Å
O ×4 at 0.0792 0.2431 0.3978; neighbours 1 Li at 1.85 Å, 1 Mn at 1.92 Å, 1 Co at 1.94 Å, 1 Fe at 1.96 Å
O ×2 at 0.0172 0.5000 0.6712; neighbours 2 Co at 1.87 Å, 1 Li at 1.90 Å, 1 Fe at 2.09 Å
O ×2 at 0.1665 0.5000 0.8924; neighbours 1 Mn at 1.88 Å, 2 Co at 1.89 Å, 1 Li at 1.98 Å
O ×2 at 0.4995 0.5000 0.6898; neighbours 1 Li at 1.73 Å, 1 Mn at 1.88 Å, 2 Co at 1.88 Å
O ×2 at 0.0000 0.0000 0.1886; neighbours 1 Li at 1.74 Å, 2 Mn at 1.88 Å, 1 Co at 1.89 Å
O ×4 at 0.2405 0.2764 0.6664; neighbours 1 Li at 1.88 Å, 1 Mn at 1.89 Å, 1 Co at 1.90 Å, 1 Fe at 2.09 Å
O ×2 at 0.6608 0.5000 0.8937; neighbours 1 Li at 1.85 Å, 2 Co at 1.90 Å, 1 Fe at 1.96 Å
O ×2 at 0.3390 0.5000 0.3978; neighbours 1 Li at 1.89 Å, 2 Mn at 1.93 Å, 1 Fe at 1.99 Å
O ×4 at 0.7599 0.2756 0.1658; neighbours 1 Mn at 1.88 Å, 1 Li at 1.88 Å, 1 Co at 1.91 Å, 1 Fe at 2.09 Å
O ×2 at 0.8350 0.5000 0.3932; neighbours 2 Mn at 1.89 Å, 1 Co at 1.90 Å, 1 Li at 2.00 Å
O ×4 at 0.9188 0.2414 0.8974; neighbours 1 Li at 1.86 Å, 1 Co at 1.92 Å, 1 Mn at 1.93 Å, 1 Fe at 1.97 Å
O ×2 at 0.9840 0.5000 0.1668; neighbours 1 Li at 1.88 Å, 2 Mn at 1.90 Å, 1 Fe at 2.12 Å
Volume 257.0 Å³ per formula unit, formation energy -1.787 eV/atom

Li3CoMnFeP3O12
Space group Pmn2_1 (No. 31), 84 atoms in the conventional cell
Cell: a = 5.973 Å, b = 10.255 Å, c = 14.039 Å
Li ×4 at 0.7493 0.7500 0.0008; neighbours 6 O at 2.06–2.18 Å
Li ×4 at 0.7503 0.7501 0.3332; neighbours 6 O at 2.09–2.18 Å
Li ×4 at 0.7505 0.7495 0.6660; neighbours 6 O at 2.04–2.19 Å
Mn ×2 at 0.5000 0.9679 0.4929; neighbours 6 O at 2.10–2.24 Å
Mn ×2 at 0.5000 0.4693 0.3410; neighbours 6 O at 2.10–2.25 Å
Fe ×2 at 0.5000 0.9720 0.8237; neighbours 6 O at 2.06–2.22 Å
Fe ×2 at 0.5000 0.4680 0.6759; neighbours 6 O at 2.05–2.22 Å
Co ×2 at 0.5000 0.9707 0.1588; neighbours 6 O at 2.06–2.19 Å
Co ×2 at 0.5000 0.4729 0.0077; neighbours 6 O at 2.07–2.19 Å
P ×2 at 0.0000 0.8423 0.1392; neighbours 4 O at 1.52–1.55 Å
P ×2 at 0.0000 0.8408 0.4710; neighbours 4 O at 1.52–1.55 Å
P ×2 at 0.0000 0.8456 0.8042; neighbours 4 O at 1.52–1.55 Å
P ×2 at 0.0000 0.3462 0.0297; neighbours 4 O at 1.52–1.55 Å
P ×2 at 0.0000 0.3419 0.3625; neighbours 4 O at 1.52–1.55 Å
P ×2 at 0.0000 0.3408 0.6934; neighbours 4 O at 1.52–1.55 Å
O ×2 at 0.5000 0.7975 0.2352; neighbours 1 P at 1.54 Å, 1 Co at 2.07 Å, 2 Li at 2.09 Å
O ×2 at 0.5000 0.7920 0.5722; neighbours 1 P at 1.54 Å, 2 Li at 2.04 Å, 1 Mn at 2.12 Å
O ×2 at 0.5000 0.7979 0.9019; neighbours 1 P at 1.54 Å, 2 Li at 2.09 Å, 1 Fe at 2.10 Å
O ×2 at 0.0000 0.8430 0.2473; neighbours 1 P at 1.52 Å, 2 Li at 2.14 Å, 1 Fe at 2.18 Å
O ×2 at 0.0000 0.8489 0.5792; neighbours 1 P at 1.52 Å, 1 Co at 2.16 Å, 2 Li at 2.18 Å
O ×2 at 0.0000 0.8462 0.9122; neighbours 1 P at 1.52 Å, 2 Li at 2.18 Å, 1 Mn at 2.22 Å
O ×4 at 0.7949 0.9135 0.0951; neighbours 1 P at 1.55 Å, 1 Co at 2.06 Å, 1 Li at 2.15 Å, 1 Mn at 2.24 Å
O ×4 at 0.7966 0.9101 0.4245; neighbours 1 P at 1.55 Å, 1 Mn at 2.10 Å, 1 Li at 2.10 Å, 1 Fe at 2.22 Å
O ×4 at 0.7963 0.9177 0.7598; neighbours 1 P at 1.55 Å, 1 Fe at 2.06 Å, 1 Li at 2.19 Å, 1 Co at 2.19 Å
O ×2 at 0.5000 0.2923 0.2617; neighbours 1 P at 1.54 Å, 2 Li at 2.05 Å, 1 Mn at 2.13 Å
O ×2 at 0.5000 0.2955 0.5963; neighbours 1 P at 1.54 Å, 2 Li at 2.06 Å, 1 Fe at 2.09 Å
O ×2 at 0.5000 0.2995 0.9326; neighbours 1 P at 1.54 Å, 1 Co at 2.07 Å, 2 Li at 2.11 Å
O ×2 at 0.0000 0.3474 0.2544; neighbours 1 P at 1.52 Å, 2 Li at 2.18 Å, 1 Fe at 2.19 Å
O ×2 at 0.0000 0.3450 0.5853; neighbours 1 P at 1.52 Å, 2 Li at 2.14 Å, 1 Co at 2.16 Å
O ×2 at 0.0000 0.3463 0.9215; neighbours 1 P at 1.52 Å, 2 Li at 2.18 Å, 1 Mn at 2.20 Å
O ×4 at 0.7946 0.4170 0.0738; neighbours 1 P at 1.55 Å, 1 Co at 2.07 Å, 1 Li at 2.16 Å, 1 Fe at 2.22 Å
O ×4 at 0.7973 0.4124 0.4087; neighbours 1 P at 1.55 Å, 1 Mn at 2.10 Å, 1 Li at 2.13 Å, 1 Co at 2.19 Å
O ×4 at 0.7958 0.4120 0.7382; neighbours 1 P at 1.55 Å, 1 Fe at 2.05 Å, 1 Li at 2.15 Å, 1 Mn at 2.25 Å
Volume 215.0 Å³ per formula unit, formation energy -2.430 eV/atom